# Lowest-energy products of mixtures of solids, 0 K (calculated)

ZnCl2 + VCl5: no products of lower energy found
GaF3 + Ho -> Ga + HoF3   -5.89 ± 0.1 eV
PrCl3 + Cd: no products of lower energy found
K2Te + Sm -> 2 K + SmTe   -0.23 ± 0.15 eV
Tb2S3 + WS2: no products of lower energy found
MgS + 2 Cs -> Mg + Cs2S   -0.25 ± 0.14 eV
3 Na2S + 5 FeS -> Fe + 2 Na3Fe2S4   -1.57 ± 0.6 eV
SrCl2 + Eu: no products of lower energy found

---

9 ThSe2 + 2 Mn ⟶ Th7Se12 + 2 MnThSe3   -4 ± 30 kcal/mol
Rh2O3 + HfO2: no products of lower energy found
HfCl4 + Sn: no products of lower energy found